Relaxed crystal structures (calculated, from a machine-learned potential, ±1.2 kcal/mol per atom)

Li4Co2MnO7
Space group P1 (No. 1), 28 atoms in the conventional cell
Cell: a = 4.860 Å, b = 4.959 Å, c = 9.779 Å, α = 100.41 °, β = 99.39 °, γ = 99.70 °
Li ×1 at 0.6953 0.4305 0.9210
Li ×1 at 0.2924 0.5773 0.0606
Li ×1 at 0.8571 0.7125 0.2075
Li ×1 at 0.5639 0.1369 0.6585
Li ×1 at 0.1599 0.2854 0.7885
Li ×1 at 0.4221 0.8554 0.3549
Li ×1 at 0.0099 0.0022 0.5088
Li ×1 at 0.4263 0.8531 0.8541
Mn ×1 at 0.9973 0.9981 0.9947
Mn ×1 at 0.7147 0.4285 0.4301
Co ×1 at 0.5710 0.1438 0.1417
Co ×1 at 0.1421 0.2851 0.2848
Co ×1 at 0.2870 0.5716 0.5738
Co ×1 at 0.8584 0.7142 0.7163
O ×1 at 0.8096 0.0557 0.8260
O ×1 at 0.3506 0.2063 0.9771
O ×1 at 0.9251 0.3329 0.1136
O ×1 at 0.6404 0.7571 0.5381
O ×1 at 0.2021 0.8971 0.6732
O ×1 at 0.4979 0.4777 0.2577
O ×1 at 0.0639 0.6152 0.3949
O ×1 at 0.6590 0.8179 0.0416
O ×1 at 0.2185 0.9565 0.1751
O ×1 at 0.7896 0.0994 0.3196
O ×1 at 0.5035 0.5088 0.7378
O ×1 at 0.0504 0.6650 0.8930
O ×1 at 0.3625 0.2358 0.4568
O ×1 at 0.9296 0.3801 0.6005
Volume 111.9 Å³ per formula unit, formation energy -623 kcal/mol

---

Ba4Cu3CeO9
Space group Pm-3n (No. 223), 34 atoms in the conventional cell
Cell: a = 8.110 Å
Ba ×8 at 0.7500 0.7500 0.7500
Ce ×2 at 0.0000 0.0000 0.0000
Cu ×6 at 0.0000 0.5000 0.0000
O ×6 at 0.5000 0.0000 0.7500
O ×12 at 0.0000 0.0000 0.7299
Volume 266.7 Å³ per formula unit, formation energy -928 kcal/mol
Same arrangement of atoms: Ba4Cu3HoO9, Ba4Cu3SnO9, Ba4Cu3GdO9, Ba4Cu3SmO9

---

Mg5Al4FeSi6O24
Space group P1 (No. 1), 80 atoms in the conventional cell
Cell: a = 7.520 Å, b = 9.003 Å, c = 14.290 Å, α = 74.86 °, β = 88.07 °, γ = 68.38 °
Mg: neighbours 4 to 6 O at 1.83–2.54 Å
Al: neighbours 4 to 5 O at 1.72–1.99 Å
Fe: neighbours 5 to 6 O at 1.96–2.39 Å
Si: neighbours 4 to 5 O at 1.56–1.79 Å
O: neighbours 1 to 2 Si at 1.56–1.79 Å, 0 to 1 Al at 1.72–1.99 Å, 0 to 3 Mg at 1.83–2.54 Å, 0 to 1 Fe at 1.96–2.39 Å
Volume 433.0 Å³ per formula unit, formation energy -2740 kcal/mol

---

Li5V3P8O29
Space group P1 (No. 1), 90 atoms in the conventional cell
Cell: a = 9.544 Å, b = 9.549 Å, c = 13.957 Å, α = 87.45 °, β = 87.87 °, γ = 60.33 °
Li: neighbours 4 to 5 O at 1.83–2.44 Å
V: neighbours 6 O at 1.73–2.05 Å
P: neighbours 4 O at 1.46–1.64 Å
O: neighbours 1 to 2 P at 1.46–1.64 Å, 0 to 3 Li at 1.83–2.44 Å, 0 to 1 V at 1.73–2.05 Å
Volume 552.0 Å³ per formula unit, formation energy -2571 kcal/mol

---

PrNi3
Space group R-3m (No. 166), 36 atoms in the conventional cell
Cell: a = 5.006 Å, c = 24.667 Å
Pr ×6 at 0.6667 0.3333 0.1945
Pr ×3 at 0.6667 0.3333 0.3333
Ni ×18 at 0.6658 0.8329 0.2522
Ni ×6 at 0.6667 0.3333 0.0006
Ni ×3 at 0.3333 0.6667 0.1667
Volume 59.5 Å³ per formula unit, formation energy -32 kcal/mol
Same arrangement of atoms: PrCo3, UCo3, ThCo3, LaNi3

---

As12S13
Space group P1 (No. 1), 50 atoms in the conventional cell
Cell: a = 6.817 Å, b = 9.431 Å, c = 22.656 Å, α = 100.79 °, β = 92.39 °, γ = 108.15 °
As ×1 at 0.7668 0.7770 0.9893
As ×1 at 0.0706 0.3961 0.8249
As ×1 at 0.5821 0.5194 0.4652
As ×1 at 0.9421 0.1492 0.6778
As ×1 at 0.0595 0.2652 0.1516
As ×1 at 0.0561 0.7521 0.9336
As ×1 at 0.0258 0.3409 0.3960
As ×1 at 0.7099 0.5565 0.6268
As ×1 at 0.7346 0.4861 0.0622
As ×1 at 0.6890 0.7486 0.7156
As ×1 at 0.9604 0.4190 0.7214
As ×1 at 0.8523 0.8199 0.2903
As ×1 at 0.8596 0.6844 0.4128
As ×1 at 0.2341 0.0486 0.4368
As ×1 at 0.0028 0.8935 0.5027
As ×1 at 0.1943 0.0301 0.9344
As ×1 at 0.3101 0.5914 0.4163
As ×1 at 0.2635 0.4273 0.0866
As ×1 at 0.9862 0.3854 0.0015
As ×1 at 0.2140 0.2162 0.7603
As ×1 at 0.3166 0.7123 0.2758
As ×1 at 0.4711 0.9335 0.6042
As ×1 at 0.7084 0.2933 0.7834
As ×1 at 0.7628 0.0309 0.2561
S ×1 at 0.8046 0.1325 0.9750
S ×1 at 0.5870 0.5239 0.9776
S ×1 at 0.1656 0.7744 0.5575
S ×1 at 0.1717 0.1836 0.6056
S ×1 at 0.4303 0.9657 0.2758
S ×1 at 0.5754 0.6342 0.2365
S ×1 at 0.1461 0.9769 0.7779
S ×1 at 0.3663 0.0160 0.8500
S ×1 at 0.4548 0.2739 0.0599
S ×1 at 0.5264 0.1770 0.5025
S ×1 at 0.6342 0.0113 0.5234
S ×1 at 0.6318 0.6800 0.5563
S ×1 at 0.2266 0.1731 0.2024
S ×1 at 0.7292 0.0922 0.1212
S ×1 at 0.0722 0.7929 0.0370
S ×1 at 0.1012 0.6445 0.1876
S ×1 at 0.7386 0.9120 0.1574
S ×1 at 0.9057 0.4356 0.1972
S ×1 at 0.4301 0.5336 0.6788
S ×1 at 0.4330 0.1617 0.6456
S ×1 at 0.6195 0.5084 0.8211
S ×1 at 0.7269 0.8575 0.3807
S ×1 at 0.2891 0.3967 0.3383
S ×1 at 0.1198 0.2462 0.4731
S ×1 at 0.8370 0.6881 0.7988
S ×1 at 0.9153 0.0744 0.8930
Volume 675.9 Å³ per formula unit, formation energy 13 kcal/mol

---

Ce3IrI3
Space group I4_122 (No. 98), 56 atoms in the conventional cell
Cell: a = 12.391 Å, c = 12.265 Å
Ce ×16 at 0.6260 0.1427 0.5218
Ce ×8 at 0.6056 0.6056 0.5000
Ir ×8 at 0.6256 0.3744 0.5000
I ×8 at 0.1127 0.6127 0.7500
I ×16 at 0.6359 0.8746 0.4868
Volume 235.4 Å³ per formula unit, formation energy -211 kcal/mol
Same arrangement of atoms: CoPr3Br3, NiLa3Br3

---

CsMg14Zn
Space group Amm2 (No. 38), 32 atoms in the conventional cell
Cell: a = 10.800 Å, b = 6.483 Å, c = 11.344 Å
Cs ×2 at 0.5000 0.0000 0.7181
Mg ×2 at 0.0000 0.5000 0.6556
Mg ×2 at 0.0000 0.0000 0.6537
Mg ×4 at 0.5000 0.7687 0.4526
Mg ×4 at 0.0000 0.7643 0.4077
Mg ×8 at 0.2388 0.7467 0.5730
Mg ×4 at 0.2670 0.0000 0.3213
Mg ×4 at 0.2154 0.5000 0.3316
Zn ×2 at 0.5000 0.5000 0.6523
Volume 397.1 Å³ per formula unit, formation energy 61 kcal/mol


Crystal structures of Li4Co2MnO7 (±2 kcal/mol)

A) C2/m, 118.2 Å³ per formula unit, relative energy 27.8 kcal/mol; a = 20.927 Å, b = 2.848 Å, c = 8.112 Å, β = 102.1 °
   Li: 6 O at 1.94–2.36 Å
   Mn: 6 O at 1.85–1.95 Å
   Co: 6 O at 1.77–2.34 Å
   O: 0 to 2 Mn at 1.85–1.95 Å, 3 to 5 Li at 1.94–2.36 Å, 1 to 3 Co at 1.77–2.34 Å

B) P-1, 111.7 Å³ per formula unit, relative energy 4.7 kcal/mol; a = 4.954 Å, b = 7.409 Å, c = 7.424 Å, α = 119.7 °, β = 96.4 °, γ = 102.4 °
   Li: 6 O at 1.98–2.19 Å
   Mn: 6 O at 1.84–1.98 Å
   Co: 6 O at 1.88–1.96 Å
   O: 1 to 3 Co at 1.88–1.96 Å, 0 to 2 Mn at 1.84–1.98 Å, 3 to 4 Li at 1.98–2.19 Å

C) P-1, 111.6 Å³ per formula unit, relative energy 0.0 kcal/mol; a = 4.865 Å, b = 4.949 Å, c = 9.756 Å, α = 100.3 °, β = 99.5 °, γ = 99.7 °
   Li: 6 O at 1.97–2.16 Å
   Mn: 6 O at 1.89–1.93 Å, 1 Mn at 2.79 Å
   Co: 6 O at 1.90–1.93 Å
   O: 0 to 2 Mn at 1.89–1.93 Å, 3 to 4 Li at 1.97–2.16 Å, 0 to 3 Co at 1.90–1.93 Å

D) C2/m, 111.7 Å³ per formula unit, relative energy 0.9 kcal/mol; a = 4.862 Å, b = 19.647 Å, c = 4.943 Å, β = 108.9 °
   Li: 6 O at 1.97–2.11 Å
   Mn: 6 O at 1.89–1.93 Å, 1 Mn at 2.79 Å
   Co: 6 O at 1.90–1.93 Å
   O: 0 to 2 Mn at 1.89–1.93 Å, 0 to 3 Co at 1.90–1.93 Å, 3 to 4 Li at 1.97–2.11 Å


Relaxed crystal structures (±0.03 eV/atom)

### Li9Co5Mn2O16
Space group P1 (No. 1), 32 atoms in the conventional cell
Cell: a = 2.840 Å, b = 5.746 Å, c = 15.999 Å, α = 90.86 °, β = 90.21 °, γ = 91.55 °
Li ×1 at 0.0065 0.5012 0.9964
Li ×1 at 0.4943 0.7495 0.1296
Li ×1 at 0.9999 0.9957 0.2558
Li ×1 at 0.5011 0.2546 0.8691
Li ×1 at 0.0099 0.9989 0.7466
Li ×1 at 0.4981 0.7626 0.6158
Li ×1 at 0.9972 0.4987 0.5011
Li ×1 at 0.4947 0.2376 0.3853
Li ×1 at 0.9954 0.0007 0.5008
Mn ×1 at 0.0138 0.9951 0.9978
Mn ×1 at 0.4859 0.2555 0.1275
Co ×1 at 0.9769 0.5036 0.2538
Co ×1 at 0.4905 0.7518 0.3806
Co ×1 at 0.5015 0.2477 0.6212
Co ×1 at 0.0109 0.5005 0.7471
Co ×1 at 0.5240 0.7461 0.8713
O ×1 at 0.5511 0.7541 0.9923
O ×1 at 0.0261 0.0076 0.1219
O ×1 at 0.4686 0.2750 0.2491
O ×1 at 0.0114 0.5227 0.8666
O ×1 at 0.5012 0.2766 0.7432
O ×1 at 0.9904 0.0296 0.6257
O ×1 at 0.4953 0.7466 0.4915
O ×1 at 0.9792 0.5235 0.3715
O ×1 at 0.4715 0.2431 0.0033
O ×1 at 0.9510 0.4960 0.1325
O ×1 at 0.4889 0.7258 0.2586
O ×1 at 0.0326 0.9755 0.8753
O ×1 at 0.5200 0.7257 0.7528
O ×1 at 0.0129 0.4758 0.6293
O ×1 at 0.4973 0.2523 0.5103
O ×1 at 0.0018 0.9702 0.3762
Volume 261.0 Å³ per formula unit, formation energy -1.828 eV/atom

### Li4Co2MnO7
Space group Cm (No. 8), 56 atoms in the conventional cell
Cell: a = 20.760 Å, b = 2.830 Å, c = 7.945 Å, β = 102.00 °
Li ×2 at 0.1553 0.0000 0.0494
Li ×2 at 0.3448 0.5000 0.9224
Li ×2 at 0.0835 0.5000 0.7835
Li ×2 at 0.2084 0.5000 0.3538
Li ×2 at 0.4258 0.0000 0.2098
Li ×2 at 0.2716 0.0000 0.6669
Li ×2 at 0.0077 0.0000 0.5080
Li ×2 at 0.2143 0.5000 0.8572
Mn ×2 at 0.0016 0.0000 0.9982
Mn ×2 at 0.3562 0.5000 0.4320
Co ×2 at 0.4284 0.0000 0.7161
Co ×2 at 0.1429 0.0000 0.5733
Co ×2 at 0.0716 0.5000 0.2830
Co ×2 at 0.2853 0.0000 0.1408
O ×2 at 0.0643 0.5000 0.0342
O ×2 at 0.2873 0.0000 0.9105
O ×2 at 0.4921 0.5000 0.7546
O ×2 at 0.1333 0.0000 0.3199
O ×2 at 0.3540 0.5000 0.1951
O ×2 at 0.2050 0.5000 0.5953
O ×2 at 0.4220 0.0000 0.4720
O ×2 at 0.2240 0.5000 0.1198
O ×2 at 0.4374 0.0000 0.9613
O ×2 at 0.1418 0.0000 0.8053
O ×2 at 0.2947 0.0000 0.4005
O ×2 at 0.0051 0.0000 0.2383
O ×2 at 0.3655 0.5000 0.6767
O ×2 at 0.0760 0.5000 0.5219
Volume 114.1 Å³ per formula unit, formation energy -1.860 eV/atom

### Li9Co5Mn2O16
Space group P-1 (No. 2), 32 atoms in the conventional cell
Cell: a = 2.849 Å, b = 4.884 Å, c = 18.765 Å, α = 93.84 °, β = 90.91 °, γ = 90.96 °
Li ×2 at 0.9705 0.3822 0.1314
Li ×2 at 0.4906 0.6110 0.3816
Li ×2 at 0.0115 0.8820 0.6208
Li ×2 at 0.5294 0.1181 0.8686
Li ×1 at 0.0000 0.5000 0.5000
Mn ×1 at 0.0000 0.0000 0.0000
Mn ×1 at 0.5000 0.5000 0.0000
Co ×2 at 0.4800 0.2482 0.2535
Co ×2 at 0.9799 0.7481 0.2533
Co ×1 at 0.5000 0.0000 0.5000
O ×2 at 0.4506 0.2011 0.0608
O ×2 at 0.9882 0.4288 0.3069
O ×2 at 0.5014 0.7217 0.5572
O ×2 at 0.0283 0.9313 0.8008
O ×2 at 0.9506 0.7011 0.0608
O ×2 at 0.4879 0.9267 0.3061
O ×2 at 0.0091 0.1721 0.5551
O ×2 at 0.5283 0.4323 0.8010
Volume 260.5 Å³ per formula unit, formation energy -1.828 eV/atom

### Li7Co3Mn2O12
Space group C2/c (No. 15), 96 atoms in the conventional cell
Cell: a = 4.948 Å, b = 8.442 Å, c = 18.955 Å, β = 95.59 °
Li ×4 at 0.2500 0.2500 0.0000
Li ×8 at 0.3814 0.7506 0.8869
Li ×8 at 0.3760 0.0892 0.8857
Li ×8 at 0.3650 0.5909 0.3872
Mn ×4 at 0.5000 0.4169 0.2500
Mn ×4 at 0.5000 0.0802 0.2500
Co ×4 at 0.5000 0.2484 0.7500
Co ×8 at 0.7498 0.4175 0.0000
O ×8 at 0.1878 0.2520 0.8044
O ×8 at 0.4156 0.7499 0.0559
O ×8 at 0.6565 0.0807 0.8077
O ×8 at 0.6902 0.5859 0.3034
O ×8 at 0.4492 0.0734 0.0557
O ×8 at 0.4496 0.5720 0.5566
Volume 197.0 Å³ per formula unit, formation energy -1.885 eV/atom

### Li9Co5Mn2O16
Space group Cm (No. 8), 64 atoms in the conventional cell
Cell: a = 15.993 Å, b = 5.613 Å, c = 5.677 Å, β = 91.31 °
Li ×4 at 0.1186 0.7406 0.7565
Li ×2 at 0.2481 0.5000 0.0009
Li ×2 at 0.2513 0.0000 0.9979
Li ×4 at 0.3815 0.7647 0.2437
Li ×2 at 0.4995 0.0000 0.5010
Li ×2 at 0.0011 0.0000 0.5001
Li ×2 at 0.0006 0.5000 0.9998
Mn ×2 at 0.4997 0.5000 0.0004
Mn ×2 at 0.2505 0.5000 0.4993
Co ×4 at 0.1241 0.7488 0.2479
Co ×4 at 0.3759 0.2477 0.7524
Co ×2 at 0.2499 0.0000 0.4998
O ×2 at 0.1198 0.0000 0.0185
O ×4 at 0.2458 0.7488 0.2717
O ×2 at 0.1266 0.5000 0.0229
O ×2 at 0.3697 0.0000 0.5231
O ×2 at 0.3680 0.5000 0.5168
O ×4 at 0.4943 0.2628 0.7621
O ×2 at 0.1305 0.5000 0.4807
O ×4 at 0.2541 0.2522 0.7278
O ×2 at 0.1319 0.0000 0.4791
O ×2 at 0.3801 0.5000 0.9825
O ×2 at 0.3731 0.0000 0.9764
O ×4 at 0.0055 0.2370 0.2383
Volume 254.8 Å³ per formula unit, formation energy -1.904 eV/atom

### Li9Co5Mn2O16
Space group Cm (No. 8), 64 atoms in the conventional cell
Cell: a = 20.529 Å, b = 2.811 Å, c = 9.776 Å, β = 113.54 °
Li ×2 at 0.3767 0.5000 0.0754
Li ×2 at 0.1225 0.0000 0.9317
Li ×2 at 0.3761 0.0000 0.7984
Li ×2 at 0.3891 0.0000 0.3397
Li ×2 at 0.1272 0.5000 0.1980
Li ×2 at 0.3825 0.5000 0.5592
Li ×2 at 0.1201 0.0000 0.4372
Li ×2 at 0.1068 0.5000 0.6607
Li ×2 at 0.4972 0.5000 0.5015
Mn ×2 at 0.0001 0.0000 0.0010
Mn ×2 at 0.2482 0.0000 0.8716
Co ×2 at 0.4996 0.0000 0.7461
Co ×2 at 0.2488 0.5000 0.6220
Co ×2 at 0.2518 0.0000 0.3755
Co ×2 at 0.0008 0.5000 0.2561
Co ×2 at 0.2509 0.5000 0.1265
O ×2 at 0.4440 0.0000 0.0313
O ×2 at 0.1945 0.5000 0.9110
O ×2 at 0.4446 0.5000 0.7935
O ×2 at 0.4440 0.5000 0.2764
O ×2 at 0.1975 0.0000 0.1636
O ×2 at 0.4398 0.0000 0.5475
O ×2 at 0.1978 0.5000 0.4127
O ×2 at 0.1946 0.0000 0.6630
O ×2 at 0.3039 0.0000 0.0819
O ×2 at 0.0564 0.5000 0.9718
O ×2 at 0.3039 0.5000 0.8378
O ×2 at 0.3046 0.5000 0.3345
O ×2 at 0.0555 0.0000 0.2087
O ×2 at 0.3025 0.0000 0.5877
O ×2 at 0.0601 0.5000 0.4519
O ×2 at 0.0565 0.0000 0.7258
Volume 258.6 Å³ per formula unit, formation energy -1.852 eV/atom

### Li9Co5Mn2O16
Space group C2 (No. 5), 64 atoms in the conventional cell
Cell: a = 9.974 Å, b = 11.244 Å, c = 4.871 Å, β = 109.75 °
Li ×4 at 0.2727 0.1213 0.5042
Li ×4 at 0.2556 0.2511 0.9964
Li ×4 at 0.7334 0.8784 0.5001
Li ×4 at 0.7269 0.9997 0.9777
Li ×2 at 0.5000 0.0003 0.5000
Mn ×2 at 0.5000 0.4972 0.5000
Mn ×2 at 0.5000 0.6284 0.0000
Co ×2 at 0.5000 0.1242 0.0000
Co ×2 at 0.5000 0.7509 0.5000
Co ×2 at 0.5000 0.2487 0.5000
Co ×2 at 0.5000 0.8765 0.0000
Co ×2 at 0.5000 0.3746 0.0000
O ×4 at 0.6093 0.6213 0.7477
O ×4 at 0.6142 0.1340 0.7524
O ×4 at 0.6098 0.7464 0.2443
O ×4 at 0.6078 0.2531 0.2420
O ×4 at 0.6137 0.8649 0.7522
O ×4 at 0.6091 0.3783 0.7432
O ×4 at 0.6136 0.9992 0.2252
O ×4 at 0.1105 0.0017 0.2474
Volume 257.1 Å³ per formula unit, formation energy -1.878 eV/atom

### Li4Co2MnO7
Space group Cm (No. 8), 56 atoms in the conventional cell
Cell: a = 19.035 Å, b = 2.833 Å, c = 9.493 Å, β = 115.40 °
Li ×2 at 0.8609 0.5000 0.9259
Li ×2 at 0.5613 0.5000 0.7780
Li ×2 at 0.7946 0.0000 0.6357
Li ×2 at 0.9999 0.5000 0.5013
Li ×2 at 0.7198 0.5000 0.3572
Li ×2 at 0.9241 0.0000 0.2203
Li ×2 at 0.6422 0.0000 0.0835
Li ×2 at 0.9266 0.5000 0.7175
Mn ×2 at 0.9979 0.0000 0.9971
Mn ×2 at 0.7129 0.0000 0.8542
Co ×2 at 0.6427 0.5000 0.5691
Co ×2 at 0.8678 0.0000 0.4521
Co ×2 at 0.5723 0.0000 0.2885
Co ×2 at 0.7830 0.5000 0.1382
O ×2 at 0.9732 0.5000 0.1089
O ×2 at 0.6820 0.5000 0.9509
O ×2 at 0.9022 0.0000 0.8431
O ×2 at 0.6157 0.0000 0.6759
O ×2 at 0.8196 0.5000 0.5298
O ×2 at 0.5454 0.5000 0.3918
O ×2 at 0.7518 0.0000 0.2307
O ×2 at 0.7422 0.5000 0.7539
O ×2 at 0.9649 0.0000 0.5990
O ×2 at 0.6690 0.0000 0.4672
O ×2 at 0.8821 0.5000 0.3039
O ×2 at 0.6005 0.5000 0.1860
O ×2 at 0.8100 0.0000 0.0287
O ×2 at 0.5343 0.0000 0.9116
Volume 115.6 Å³ per formula unit, formation energy -1.882 eV/atom